## Crystal structures (calculated, machine-learned potential, ±1.2 kcal/mol per atom)

Ho5Sn3
Space group P6_3/mcm (No. 193), 16 atoms in the conventional cell
Cell: a = 8.836 Å, c = 6.421 Å
Ho ×6; neighbours 5 Sn at 3.05–3.49 Å, 10 Ho at 3.68–3.85 Å
Ho ×4; neighbours 6 Sn at 3.15 Å, 8 Ho at 3.21–3.79 Å
Sn ×6; neighbours 9 Ho at 3.05–3.49 Å
Volume 217.1 Å³ per formula unit, formation energy -158 kcal/mol
Same arrangement of atoms: Tb5Pb3, V5P3, Ho5Sb3, Ca5Sb3

Ho3Sn7
Space group Cmmm (No. 65), 20 atoms in the conventional cell
Cell: a = 4.313 Å, b = 26.212 Å, c = 4.387 Å
Ho ×2; neighbours 12 Sn at 3.08–3.33 Å, 4 Ho at 4.31–4.39 Å
Ho ×4; neighbours 10 Sn at 3.14–3.42 Å, 6 Ho at 3.89–4.39 Å
Sn ×2; neighbours 4 Ho at 3.08 Å, 8 Sn at 3.31–3.35 Å
Sn ×4; neighbours 6 Sn at 3.08–3.35 Å, 4 Ho at 3.25–3.33 Å
Sn ×4; neighbours 6 Sn at 3.08–3.31 Å, 4 Ho at 3.24–3.33 Å
Sn ×4; neighbours 2 Sn at 2.94 Å, 6 Ho at 3.14–3.42 Å
Volume 248.0 Å³ per formula unit, formation energy -149 kcal/mol

Sr3Ho
Space group P6_3/mmc (No. 194), 8 atoms in the conventional cell
Cell: a = 8.115 Å, c = 6.583 Å
Sr ×6; neighbours 8 Sr at 3.94–4.18 Å, 4 Ho at 4.00–4.06 Å
Ho ×2; neighbours 12 Sr at 4.00–4.06 Å
Volume 187.7 Å³ per formula unit, formation energy 22 kcal/mol
Same arrangement of atoms: MgCo3, Ti3Sn, Au3Ge, RbAc3

TbHo3
Space group I4/mmm (No. 139), 8 atoms in the conventional cell
Cell: a = 4.947 Å, c = 9.900 Å
Tb ×2; neighbours 12 Ho at 3.50 Å
Ho ×4; neighbours 8 Ho at 3.50 Å, 4 Tb at 3.50 Å
Ho ×2; neighbours 4 Tb at 3.50 Å, 8 Ho at 3.50 Å
Volume 121.2 Å³ per formula unit, formation energy 3 kcal/mol
Same arrangement of atoms: La3Tm, PdPb3, Zn3Cd, BaEu3

TbHo
Space group P-6m2 (No. 187), 2 atoms in the conventional cell
Cell: a = 3.552 Å, c = 5.653 Å
Tb ×1; neighbours 6 Ho at 3.49 Å, 6 Tb at 3.55 Å
Ho ×1; neighbours 6 Tb at 3.49 Å, 6 Ho at 3.55 Å
Volume 61.8 Å³ per formula unit, formation energy 0 kcal/mol
Same arrangement of atoms: TcRu, SrCa, MoOs, CaLa

Tb3Ho
Space group Pm-3m (No. 221), 4 atoms in the conventional cell
Cell: a = 4.976 Å
Tb ×3; neighbours 4 Ho at 3.52 Å, 8 Tb at 3.52 Å
Ho ×1; neighbours 12 Tb at 3.52 Å
Volume 123.2 Å³ per formula unit, formation energy 2 kcal/mol
Same arrangement of atoms: SrPb3, Co3Ir, TiTl3, MnPt3